Relaxed crystal structure (computed, ±0.7 kcal/mol per atom)

### Li10N3Br
Space group P-6m2 (No. 187), 14 atoms in the conventional cell
Cell: a = 7.352 Å, c = 3.839 Å
Li ×3 at 0.1119 0.2238 0.0000
Li ×3 at 0.5012 0.0025 0.0000
Li ×3 at 0.8255 0.1745 0.5000
Li ×1 at 0.6667 0.3333 0.0000
Br ×1 at 0.3333 0.6667 0.5000
N ×3 at 0.8249 0.1751 0.0000
Volume 179.7 Å³ per formula unit, formation energy −206 kcal/mol

Relaxed crystal structures (±0.03 eV/atom)

### Li5Br3O2
Space group I-4m2 (No. 119), 20 atoms in the conventional cell
Cell: a = 3.909 Å, c = 21.184 Å
Li ×2 at 0.0000 0.0000 0.5000; neighbours 2 O at 1.99 Å, 4 Br at 2.76 Å
Li ×4 at 0.5000 0.5000 0.1869; neighbours 1 O at 1.97 Å, 5 Br at 2.68–2.76 Å
Li ×4 at 0.5000 0.0000 0.0934; neighbours 2 O at 1.95 Å, 4 Br at 2.78 Å
Br ×2 at 0.0000 0.0000 0.0000; neighbours 8 Li at 2.76–2.78 Å
Br ×4 at 0.0000 0.0000 0.1868; neighbours 7 Li at 2.68–2.78 Å
O ×4 at 0.5000 0.5000 0.0939; neighbours 4 Li at 1.95–1.99 Å
Volume 161.9 Å³ per formula unit, formation energy -1.521 eV/atom

---

### Li3BrO
Space group Pm-3m (No. 221), 5 atoms in the conventional cell
Cell: a = 3.933 Å
Li ×3 at 0.5000 0.0000 0.0000; neighbours 2 O at 1.97 Å, 4 Br at 2.78 Å
Br ×1 at 0.5000 0.5000 0.5000; neighbours 12 Li at 2.78 Å
O ×1 at 0.0000 0.0000 0.0000; neighbours 6 Li at 1.97 Å
Volume 60.8 Å³ per formula unit, formation energy -1.922 eV/atom

---

### LiP4Br12O4
Space group P1 (No. 1), 21 atoms in the conventional cell
Cell: a = 6.456 Å, b = 8.991 Å, c = 9.832 Å, α = 87.91 °, β = 88.73 °, γ = 88.80 °
Li ×1 at 0.4739 0.9644 0.7571; neighbours 1 O at 1.83 Å, 3 Br at 2.45–2.59 Å
P ×1 at 0.6438 0.3072 0.7545; neighbours 1 O at 1.47 Å, 3 Br at 2.14 Å
P ×1 at 0.3650 0.7019 0.2436; neighbours 1 O at 1.46 Å, 3 Br at 2.16 Å
P ×1 at 0.1074 0.1972 0.2606; neighbours 1 O at 1.46 Å, 3 Br at 2.16 Å
P ×1 at 0.9051 0.8064 0.7458; neighbours 1 O at 1.47 Å, 3 Br at 2.30–2.46 Å
Br ×1 at 0.1642 0.6686 0.4205; neighbours 1 P at 2.16 Å
Br ×1 at 0.1081 0.0142 0.8161; neighbours 1 P at 2.43 Å, 1 Li at 2.45 Å
Br ×1 at 0.6482 0.8210 0.5643; neighbours 1 P at 2.46 Å, 1 Li at 2.56 Å
Br ×1 at 0.3345 0.1969 0.0959; neighbours 1 P at 2.16 Å
Br ×1 at 0.8336 0.3557 0.5775; neighbours 1 P at 2.14 Å
Br ×1 at 0.1810 0.6410 0.0733; neighbours 1 P at 2.17 Å
Br ×1 at 0.6040 0.5306 0.2621; neighbours 1 P at 2.16 Å
Br ×1 at 0.2824 0.1252 0.4373; neighbours 1 P at 2.17 Å
Br ×1 at 0.8975 0.0201 0.2248; neighbours 1 P at 2.16 Å
Br ×1 at 0.8160 0.3673 0.9288; neighbours 1 P at 2.15 Å
Br ×1 at 0.6788 0.7971 0.9295; neighbours 1 P at 2.30 Å, 1 Li at 2.59 Å
Br ×1 at 0.3837 0.4597 0.7443; neighbours 1 P at 2.15 Å
O ×1 at 0.4472 0.8517 0.2275; neighbours 1 P at 1.46 Å
O ×1 at 0.0013 0.3412 0.2759; neighbours 1 P at 1.46 Å
O ×1 at 0.5819 0.1509 0.7642; neighbours 1 P at 1.47 Å, 1 Li at 1.83 Å
O ×1 at 0.0321 0.6692 0.7402; neighbours 1 P at 1.47 Å
Volume 570.1 Å³ per formula unit, formation energy -0.912 eV/atom

---

### Li6PBrO5
Space group F-43m (No. 216), 52 atoms in the conventional cell
Cell: a = 8.235 Å
Li ×24 at 0.2500 0.2500 0.4832; neighbours 3 O at 1.92–1.95 Å, 2 Br at 2.91 Å
P ×4 at 0.0000 0.5000 0.0000; neighbours 4 O at 1.54 Å
Br ×4 at 0.0000 0.5000 0.5000; neighbours 12 Li at 2.91 Å
O ×16 at 0.6079 0.1079 0.1079; neighbours 1 P at 1.54 Å, 3 Li at 1.95 Å
O ×4 at 0.2500 0.2500 0.2500; neighbours 6 Li at 1.92 Å
Volume 139.6 Å³ per formula unit, formation energy -2.422 eV/atom